Crystal structures (computed, ±0.03 eV per atom)

### Na8MgHf3Si5SO24
Space group P1 (No. 1), 126 atoms in the conventional cell
Cell: a = 9.088 Å, b = 9.101 Å, c = 21.981 Å, α = 90.41 °, β = 90.03 °, γ = 119.94 °
Na: neighbours 6 to 8 O at 2.23–3.01 Å
Hf: neighbours 6 O at 1.93–2.37 Å
Mg: neighbours 4 to 6 O at 1.94–2.34 Å
Si: neighbours 4 O at 1.59–1.68 Å
S: neighbours 4 O at 1.45–1.50 Å
O: neighbours 0 to 1 S at 1.45–1.50 Å, 0 to 1 Mg at 1.94–2.34 Å, 1 to 3 Na at 2.23–3.01 Å, 0 to 1 Si at 1.59–1.68 Å, 0 to 1 Hf at 1.93–2.37 Å
Volume 525.1 Å³ per formula unit, formation energy -122.18 eV per formula unit

### Na6Mg4Hf4Si3S9O48
Space group P1 (No. 1), 222 atoms in the conventional cell
Cell: a = 8.754 Å, b = 15.213 Å, c = 22.359 Å, α = 90.36 °, β = 90.06 °, γ = 90.05 °
Na: neighbours 5 to 8 O at 2.22–3.03 Å
Hf: neighbours 6 O at 1.89–2.24 Å
Mg: neighbours 6 O at 1.84–2.50 Å
Si: neighbours 4 O at 1.56–1.68 Å
S: neighbours 4 O at 1.43–1.51 Å
O: neighbours 0 to 1 S at 1.43–1.51 Å, 0 to 1 Mg at 1.84–2.50 Å, 0 to 2 Na at 2.22–3.03 Å, 0 to 1 Hf at 1.89–2.24 Å, 0 to 1 Si at 1.56–1.68 Å
Volume 992.5 Å³ per formula unit, formation energy -180.68 eV per formula unit

### Na10Mg2Hf6Si7S5O48
Space group P1 (No. 1), 234 atoms in the conventional cell
Cell: a = 8.958 Å, b = 15.515 Å, c = 22.257 Å, α = 90.17 °, β = 90.16 °, γ = 90.05 °
Na: neighbours 6 to 9 O at 2.29–3.05 Å
Hf: neighbours 6 O at 1.93–2.35 Å
Mg: neighbours 6 O at 1.92–2.37 Å
Si: neighbours 4 O at 1.58–1.66 Å
S: neighbours 4 O at 1.43–1.51 Å
O: neighbours 0 to 1 S at 1.43–1.51 Å, 0 to 1 Hf at 1.93–2.35 Å, 0 to 1 Si at 1.58–1.66 Å, 0 to 3 Na at 2.29–3.05 Å, 0 to 1 Mg at 1.92–2.37 Å
Volume 1031.2 Å³ per formula unit, formation energy -214.95 eV per formula unit

### Na4Mg3HfSiS5O24
Space group P1 (No. 1), 114 atoms in the conventional cell
Cell: a = 8.713 Å, b = 8.718 Å, c = 22.305 Å, α = 89.56 °, β = 89.89 °, γ = 60.04 °
Na: neighbours 5 to 10 O at 2.23–3.01 Å
Hf: neighbours 6 O at 1.89–2.20 Å
Mg: neighbours 6 O at 1.91–2.36 Å
Si: neighbours 4 O at 1.58–1.68 Å
S: neighbours 4 O at 1.44–1.52 Å
O: neighbours 0 to 1 S at 1.44–1.52 Å, 0 to 1 Mg at 1.91–2.36 Å, 0 to 3 Na at 2.23–3.01 Å, 0 to 1 Si at 1.58–1.68 Å, 0 to 1 Hf at 1.89–2.20 Å
Volume 489.3 Å³ per formula unit, formation energy -88.86 eV per formula unit


Crystal structure (±0.03 eV/atom)

### Na14Mg6Hf2Si5S7O48
Space group P1 (No. 1), 246 atoms in the conventional cell
Cell: a = 8.951 Å, b = 15.416 Å, c = 22.029 Å, α = 90.23 °, β = 90.27 °, γ = 90.34 °
Na: neighbours 5 to 9 O at 2.21–3.04 Å
Hf: neighbours 6 O at 1.90–2.29 Å
Mg: neighbours 5 to 6 O at 1.90–2.51 Å
Si: neighbours 4 O at 1.59–1.70 Å
S: neighbours 4 O at 1.45–1.51 Å
O: neighbours 0 to 1 S at 1.45–1.51 Å, 0 to 1 Mg at 1.90–2.51 Å, 0 to 3 Na at 2.21–3.04 Å, 0 to 1 Si at 1.59–1.70 Å, 0 to 1 Hf at 1.90–2.29 Å
Volume 1013.3 Å³ per formula unit, formation energy -2.477 eV/atom